## Crystal structure (computed, from a machine-learned potential, ±3 kJ/mol per atom)

NiAs2N6S6F18
Space group P2_1/c (No. 14), 66 atoms in the conventional cell
Cell: a = 9.357 Å, b = 8.677 Å, c = 15.772 Å, β = 125.69 °
Ni ×2; neighbours 6 N at 2.04–2.07 Å
As ×4; neighbours 6 F at 1.72 Å
S ×4; neighbours 1 N at 1.43 Å, 1 F at 1.64 Å
S ×4; neighbours 1 N at 1.43 Å, 1 F at 1.64 Å
S ×4; neighbours 1 N at 1.43 Å, 1 F at 1.64 Å
N ×4; neighbours 1 S at 1.43 Å, 1 Ni at 2.05 Å
N ×4; neighbours 1 S at 1.43 Å, 1 Ni at 2.07 Å
N ×4; neighbours 1 S at 1.43 Å, 1 Ni at 2.04 Å
F ×4; neighbours 1 As at 1.73 Å
F ×4; neighbours 1 As at 1.72 Å
F ×4; neighbours 1 As at 1.73 Å
F ×4; neighbours 1 As at 1.73 Å
F ×4; neighbours 1 S at 1.64 Å
F ×4; neighbours 1 S at 1.64 Å
F ×4; neighbours 1 S at 1.64 Å
F ×4; neighbours 1 As at 1.73 Å
F ×4; neighbours 1 As at 1.72 Å
Volume 520.0 Å³ per formula unit, formation energy −3774 kJ/mol